## Relaxed crystal structures (calculated, from a machine-learned potential, ±0.7 kcal/mol per atom)

### Li2Cr2O7
Space group P-1 (No. 2), 22 atoms in the conventional cell
Cell: a = 5.934 Å, b = 6.492 Å, c = 7.236 Å, α = 112.80 °, β = 90.18 °, γ = 100.96 °
Li ×2 at 0.2856 0.2469 0.8979; neighbours 5 O at 2.03–2.19 Å
Li ×2 at 0.3830 0.5810 0.3633; neighbours 6 O at 2.03–2.20 Å
Cr ×2 at 0.1685 0.6832 0.8122; neighbours 4 O at 1.60–1.80 Å
Cr ×2 at 0.2640 0.9984 0.2534; neighbours 4 O at 1.60–1.80 Å
O ×2 at 0.0928 0.4154 0.1514; neighbours 1 Cr at 1.62 Å, 2 Li at 2.12–2.19 Å
O ×2 at 0.1769 0.6958 0.5962; neighbours 1 Cr at 1.60 Å, 1 Li at 2.07 Å
O ×2 at 0.0084 0.8941 0.2882; neighbours 1 Cr at 1.60 Å, 1 Li at 2.03 Å
O ×2 at 0.2533 0.9719 0.9963; neighbours 2 Cr at 1.80 Å, 1 Li at 2.14 Å
O ×2 at 0.3530 0.5368 0.8412; neighbours 1 Cr at 1.64 Å, 2 Li at 2.05–2.20 Å
O ×2 at 0.3460 0.2661 0.4003; neighbours 1 Cr at 1.62 Å, 2 Li at 2.13 Å
O ×2 at 0.5557 0.1517 0.7218; neighbours 1 Cr at 1.63 Å, 2 Li at 2.03–2.09 Å
Volume 125.7 Å³ per formula unit, formation energy -476 kcal/mol

---

### Li2Cr2O9
Space group P-1 (No. 2), 26 atoms in the conventional cell
Cell: a = 7.379 Å, b = 7.404 Å, c = 8.867 Å, α = 85.78 °, β = 85.68 °, γ = 61.14 °
Li ×2 at 0.6557 0.7954 0.5139; neighbours 4 O at 1.92–1.96 Å
Li ×2 at 0.2041 0.3432 0.9869; neighbours 4 O at 1.92–1.97 Å
Cr ×2 at 0.3655 0.8961 0.2261; neighbours 4 O at 1.61–1.76 Å
Cr ×2 at 0.1054 0.6325 0.2748; neighbours 4 O at 1.61–1.76 Å
O ×2 at 0.5696 0.7038 0.1568; neighbours 1 Cr at 1.61 Å, 1 Li at 1.93 Å
O ×2 at 0.2996 0.4295 0.3426; neighbours 1 Cr at 1.61 Å, 1 Li at 1.93 Å
O ×2 at 0.2923 0.0960 0.1132; neighbours 1 Cr at 1.61 Å, 1 Li at 1.92 Å
O ×2 at 0.9054 0.7031 0.3886; neighbours 1 Cr at 1.61 Å, 1 Li at 1.92 Å
O ×2 at 0.4147 0.9465 0.3907; neighbours 1 Cr at 1.64 Å, 2 Li at 1.95 Å
O ×2 at 0.0546 0.5842 0.1101; neighbours 1 Cr at 1.64 Å, 2 Li at 1.95–1.97 Å
O ×2 at 0.1597 0.8394 0.2512; neighbours 2 Cr at 1.76 Å
O ×2 at 0.2088 0.7345 0.6736; neighbours 1 O at 1.21 Å
O ×2 at 0.2450 0.7703 0.7952; neighbours 1 O at 1.21 Å
Volume 211.4 Å³ per formula unit, formation energy -473 kcal/mol

---

### Li2Cr2O7
Space group P-1 (No. 2), 22 atoms in the conventional cell
Cell: a = 6.151 Å, b = 6.782 Å, c = 7.090 Å, α = 112.39 °, β = 101.47 °, γ = 94.52 °
Li ×2 at 0.3214 0.7212 0.6381; neighbours 5 O at 1.99–2.21 Å
Li ×2 at 0.2216 0.8783 0.2476; neighbours 5 O at 1.98–2.45 Å
Cr ×2 at 0.8488 0.7002 0.8239; neighbours 4 O at 1.61–1.79 Å
Cr ×2 at 0.3034 0.2373 0.7504; neighbours 4 O at 1.60–1.81 Å
O ×2 at 0.0840 0.7920 0.7964; neighbours 1 Cr at 1.61 Å, 1 Li at 1.99 Å
O ×2 at 0.6554 0.8356 0.7671; neighbours 1 Cr at 1.64 Å, 2 Li at 2.03–2.07 Å
O ×2 at 0.0986 0.2530 0.9038; neighbours 2 Cr at 1.79–1.81 Å, 1 Li at 1.99 Å
O ×2 at 0.7439 0.0019 0.4438; neighbours 1 Cr at 1.64 Å, 2 Li at 1.98–2.21 Å
O ×2 at 0.2852 0.4207 0.6598; neighbours 1 Cr at 1.60 Å, 1 Li at 2.10 Å
O ×2 at 0.5526 0.2743 0.8959; neighbours 1 Cr at 1.61 Å, 1 Li at 2.01 Å
O ×2 at 0.7748 0.4455 0.6763; neighbours 1 Cr at 1.61 Å, 2 Li at 2.01–2.45 Å
Volume 132.0 Å³ per formula unit, formation energy -477 kcal/mol